JS2, J = La, Ce, Pr, Nd, Pm, Sm, Eu, Gd, Tb and Er, space group P2_1/c (No. 14) (computed, from a machine-learned potential, ±0.7 kcal/mol per atom)

compound,a (Å),b (Å),c (Å),β (°),energy of formation (kcal/mol)
LaS2,8.155,4.105,8.134,90.2,-148
CeS2,8.068,4.049,8.034,90.1,-146
PrS2,8.016,4.023,7.995,90.0,-144
NdS2,7.980,3.998,7.954,90.0,-143
PmS2,7.951,3.978,7.925,90.0,-145
SmS2,7.919,3.959,7.894,90.0,-141
EuS2,7.933,3.941,7.855,90.0,-119
GdS2,7.888,3.915,7.823,90.1,-140
TbS2,7.845,3.895,7.798,90.0,-140
ErS2,7.751,3.855,7.751,90.1,-139

---

BaS with sulfides of the 3d metals (±3 kcal/mol)

element,reaction,reaction energy per formula unit formed (kcal/mol),change in volume (%)
Mn,MnS + 2 BaS ⟶ Ba2MnS3,-5,-1.6
Fe,FeS + 2 BaS ⟶ Ba2FeS3,-6,-0.9
Co,CoS + 2 BaS ⟶ Ba2CoS3,-3,1.4
Zn,ZnS + 2 BaS ⟶ Ba2ZnS3,-2,-6.3

---

Li2S with sulfides of the lanthanides (±0.09 eV)

element	reaction	reaction energy per formula unit formed (eV)	change in volume (%)
Nd	Nd2S3 + Li2S -> 2 LiNdS2	0.11	6.9
Sm	Sm2S3 + Li2S -> 2 LiSmS2	0.01	6.6
Gd	Gd2S3 + Li2S -> 2 LiGdS2	-0.04	6.2
Tb	Tb2S3 + Li2S -> 2 LiTbS2	-0.12	6.0
Dy	Dy2S3 + Li2S -> 2 LiDyS2	-0.17	5.7
Ho	Ho2S3 + Li2S -> 2 LiHoS2	-0.21	5.7
Er	Er2S3 + Li2S -> 2 LiErS2	-0.25	5.4
Yb	Yb2S3 + Li2S -> 2 LiYbS2	-0.40	-5.5

---

Gd2S3 with sulfides of the alkaline earth metals (±15 kJ/mol)

element: Mg, Ca, Ba
reaction: MgS + Gd2S3 = MgGd2S4, CaS + Gd2S3 = CaGd2S4, BaS + Gd2S3 = BaGd2S4
reaction energy per formula unit formed (kJ/mol): 31, 15, -26
change in volume (%): 6.8, -4.9, 4.4

---

G2S3, G = Co, Rh and Ir, space group R-3c (No. 167) (±0.03 eV/atom)

| compound | a (Å) | c (Å) | G–S distance (Å) | formation energy (eV/atom) |
| --- | --- | --- | --- | --- |
| Co2S3 | 5.681 | 14.959 | 2.22 | -0.517 |
| Rh2S3 | 5.956 | 15.580 | 2.34 | -0.572 |
| Ir2S3 | 5.980 | 15.587 | 2.34 | -0.439 |

---

JS, J = Zn, Cd and Hg, space group P6_3mc (No. 186)

| compound | a (Å) | c (Å) | volume per formula unit (Å³) | J–S distance (Å) | formation energy (eV/atom) |
| --- | --- | --- | --- | --- | --- |
| ZnS | 3.813 | 6.249 | 39.4 | 2.34 | -1.044 |
| CdS | 4.127 | 6.708 | 49.5 | 2.52 | -0.801 |
| HgS | 4.138 | 6.759 | 50.1 | 2.53 | -0.235 |

---

Ga2S3 with sulfides of the alkali metals (±2 kcal/mol)

Li: reaction Li2S + Ga2S3 → 2 LiGaS2; reaction energy per formula unit formed -11 kcal/mol; change in volume 4.2 %. K: reaction K2S + Ga2S3 → 2 KGaS2; reaction energy per formula unit formed -24 kcal/mol; change in volume -5.0 %. Rb: reaction Rb2S + Ga2S3 → 2 RbGaS2; reaction energy per formula unit formed -27 kcal/mol; change in volume -6.2 %. Cs: reaction Cs2S + Ga2S3 → 2 CsGaS2; reaction energy per formula unit formed -25 kcal/mol; change in volume 8.1 %.

---

GeS2 with sulfides of the alkali metals (±20 kJ/mol)

Na: reaction Na2S + 2 GeS2 = Na2Ge2S5; reaction energy per formula unit formed −100 kJ/mol. K: reaction K2S + 2 GeS2 = K2Ge2S5; reaction energy per formula unit formed −183 kJ/mol. Rb: reaction Rb2S + 2 GeS2 = Rb2Ge2S5; reaction energy per formula unit formed −211 kJ/mol. Cs: reaction Cs2S + 2 GeS2 = Cs2Ge2S5; reaction energy per formula unit formed −229 kJ/mol.